Relaxed crystal structures (calculated, machine-learned potential, ±3 kJ/mol per atom)

### Cd2PCl2
Space group P2_1/c (No. 14), 20 atoms in the conventional cell
Cell: a = 7.712 Å, b = 8.921 Å, c = 7.912 Å, β = 119.71 °
Cd ×4 at 0.0665 0.4160 0.2719; neighbours 1 P at 2.46 Å, 4 Cl at 2.48–2.96 Å
Cd ×4 at 0.5308 0.2995 0.2042; neighbours 2 P at 2.48 Å, 2 Cl at 2.67–2.77 Å
P ×4 at 0.5672 0.8906 0.0582; neighbours 1 P at 2.19 Å, 3 Cd at 2.46–2.49 Å
Cl ×4 at 0.2563 0.0318 0.3042; neighbours 2 Cd at 2.48–2.67 Å
Cl ×4 at 0.9200 0.1968 0.4213; neighbours 4 Cd at 2.62–2.96 Å
Volume 118.2 Å³ per formula unit, formation energy -422 kJ/mol

### AgC2SbN2Cl2F6
Space group P2/c (No. 13), 28 atoms in the conventional cell
Cell: a = 8.433 Å, b = 7.752 Å, c = 9.741 Å, β = 125.25 °
Ag ×2 at 0.0000 0.0000 0.5000; neighbours 2 N at 2.14 Å
Sb ×2 at 0.0000 0.5000 0.0000; neighbours 6 F at 1.88 Å
C ×4 at 0.3538 0.8354 0.3580; neighbours 1 N at 1.16 Å, 1 Cl at 1.61 Å
N ×4 at 0.7583 0.9167 0.2580; neighbours 1 C at 1.16 Å, 1 Ag at 2.14 Å
Cl ×4 at 0.4839 0.7273 0.9785; neighbours 1 C at 1.61 Å
F ×4 at 0.2339 0.4982 0.2165; neighbours 1 Sb at 1.88 Å
F ×4 at 0.1033 0.6720 0.4366; neighbours 1 Sb at 1.88 Å
F ×4 at 0.0988 0.3244 0.4364; neighbours 1 Sb at 1.88 Å
Volume 260.0 Å³ per formula unit, formation energy -1517 kJ/mol